Zr2CrFe3 polymorphs (calculated, from a machine-learned potential, ±0.9 kcal/mol)

a) Amm2, 88.4 Å³ per formula unit, relative energy 0.0 kcal/mol; a = 8.196 Å, b = 4.960 Å, c = 8.694 Å
   Zr (0.690, 0.500, 0.166): 8 Fe at 2.91–2.94 Å, 4 Cr at 2.93–2.96 Å, 4 Zr at 3.05–3.11 Å
   Zr (0.814, 0.000, 0.333): 10 Fe at 2.91–2.95 Å, 2 Cr at 2.94 Å, 4 Zr at 3.05–3.07 Å
   Cr (0.500, 0.246, 0.417): 2 Cr at 2.44–2.52 Å, 4 Fe at 2.46–2.54 Å, 6 Zr at 2.93–2.96 Å
   Fe (0.500, 0.000, 0.170): 4 Cr at 2.46–2.54 Å, 2 Fe at 2.53 Å, 6 Zr at 2.93 Å
   Fe (0.000, 0.251, 0.083): 6 Fe at 2.47–2.51 Å, 6 Zr at 2.92–2.93 Å
   Fe (0.000, 0.500, 0.333): 6 Fe at 2.50–2.51 Å, 6 Zr at 2.91–2.93 Å
   Fe (0.749, 0.500, 0.499): 2 Cr at 2.51 Å, 4 Fe at 2.51–2.53 Å, 6 Zr at 2.91–2.95 Å

b) P6_3/mmc, 87.9 Å³ per formula unit, relative energy 1.1 kcal/mol; a = 5.011 Å, c = 8.089 Å
   Zr (0.667, 0.333, 0.438): 9 Fe at 2.90–2.93 Å, 3 Cr at 2.94 Å, 4 Zr at 3.04–3.06 Å
   Cr (0.000, 0.000, 0.500): 6 Fe at 2.50 Å, 6 Zr at 2.94 Å
   Fe (0.169, 0.339, 0.250): 4 Fe at 2.47–2.54 Å, 2 Cr at 2.50 Å, 6 Zr at 2.90–2.93 Å

Zr2Cu polymorphs (±1.9 kJ/mol)

1) I4/mmm, 57.4 Å³ per formula unit, relative energy 0.0 kJ/mol; a = 3.213 Å, c = 11.126 Å
   Zr (0.000, 0.000, 0.346): 4 Cu at 2.85 Å, 9 Zr at 3.11–3.43 Å
   Cu (0.000, 0.000, 0.000): 8 Zr at 2.85 Å, 4 Cu at 3.21 Å

2) C2/m, 57.8 Å³ per formula unit, relative energy 18.4 kJ/mol; a = 10.619 Å, b = 3.230 Å, c = 8.122 Å, β = 123.9 °
   Zr (0.577, 0.500, 0.840): 5 Cu at 2.76–3.03 Å, 11 Zr at 3.21–4.05 Å
   Zr (0.658, 0.000, 0.559): 3 Cu at 2.69–3.18 Å, 13 Zr at 2.93–4.36 Å
   Cu (0.867, 0.500, 0.849): 3 Cu at 2.51–3.23 Å, 8 Zr at 2.69–3.18 Å

3) Fd-3m, 57.1 Å³ per formula unit, relative energy 22.3 kJ/mol; a = 12.227 Å; origin choice 2
   Zr (0.940, 0.125, 0.625): 4 Cu at 2.87–3.17 Å, 10 Zr at 3.17–3.26 Å
   Zr (0.000, 0.000, 0.000): 6 Cu at 2.66 Å, 12 Zr at 3.17–4.32 Å
   Cu (0.210, 0.540, 0.540): 9 Zr at 2.66–3.17 Å, 3 Cu at 2.93 Å

Zr2Fe3Al polymorphs (±0.9 kcal/mol)

A) R-3m, 90.7 Å³ per formula unit, relative energy 2.8 kcal/mol; a = 5.022 Å, c = 12.459 Å
   Zr (0.333, 0.667, 0.788): 9 Fe at 2.93–3.01 Å, 3 Al at 2.95 Å, 4 Zr at 3.03–3.11 Å
   Al (0.667, 0.333, 0.833): 6 Fe at 2.53 Å, 6 Zr at 2.95 Å
   Fe (0.333, 0.167, 0.667): 4 Fe at 2.51 Å, 2 Al at 2.53 Å, 6 Zr at 2.93–3.01 Å

B) P6_3/mmc, 90.4 Å³ per formula unit, relative energy 0.0 kcal/mol; a = 5.039 Å, c = 8.221 Å
   Zr (0.333, 0.667, 0.435): 9 Fe at 2.94 Å, 3 Al at 2.96 Å, 4 Zr at 3.04–3.10 Å
   Al (0.000, 0.000, 0.500): 6 Fe at 2.54 Å, 6 Zr at 2.96 Å
   Fe (0.828, 0.172, 0.250): 4 Fe at 2.45–2.59 Å, 2 Al at 2.54 Å, 6 Zr at 2.94 Å

Zr2Ir polymorphs (±7 meV/atom)

A) Fd-3m, 59.8 Å³ per formula unit, energy above the lowest 31 meV/atom; a = 12.416 Å; origin choice 2
   Zr (0.000, 0.750, 0.250): 6 Ir at 2.80 Å, 6 Zr at 3.20 Å
   Zr (0.375, 0.875, 0.188): 4 Ir at 2.72–3.17 Å, 10 Zr at 3.20–3.29 Å
   Ir (0.278, 0.972, 0.972): 9 Zr at 2.72–3.17 Å, 3 Ir at 3.41 Å

B) I4/mcm, 59.8 Å³ per formula unit, energy above the lowest 0 meV/atom; a = 6.477 Å, c = 5.702 Å
   Zr (0.671, 0.171, 0.500): 4 Ir at 2.79 Å, 11 Zr at 3.14–3.61 Å
   Ir (0.500, 0.500, 0.250): 8 Zr at 2.79 Å, 2 Ir at 2.85 Å

Zr2Mo3Co polymorphs (±4 kJ/mol)

a) R-3m, 102.3 Å³ per formula unit, relative energy 6.2 kJ/mol; a = 5.193 Å, c = 13.142 Å
   Zr (0.333, 0.667, 0.540): 3 Co at 3.04 Å, 9 Mo at 3.08–3.10 Å, 4 Zr at 3.18–3.33 Å
   Co (0.000, 0.000, 0.500): 6 Mo at 2.65 Å, 6 Zr at 3.04 Å
   Mo (0.167, 0.833, 0.333): 4 Mo at 2.60 Å, 2 Co at 2.65 Å, 6 Zr at 3.08–3.10 Å

b) P6_3/mmc, 102.2 Å³ per formula unit, relative energy 0.0 kJ/mol; a = 5.197 Å, c = 8.739 Å
   Zr (0.333, 0.667, 0.440): 3 Co at 3.05 Å, 9 Mo at 3.09 Å, 4 Zr at 3.18–3.33 Å
   Co (0.000, 0.000, 0.500): 6 Mo at 2.66 Å, 6 Zr at 3.05 Å
   Mo (0.832, 0.168, 0.250): 4 Mo at 2.57–2.62 Å, 2 Co at 2.66 Å, 6 Zr at 3.09 Å

Zr2N2O polymorphs (±3 kJ/mol)

a) P1, 65.3 Å³ per formula unit, energy above the lowest 85.5 kJ/mol; a = 8.706 Å, b = 8.767 Å, c = 8.868 Å, α = 106.3 °, β = 106.5 °, γ = 115.0 °
   Zr: 1 to 7 N at 2.00–2.45 Å, 0 to 4 O at 2.11–2.36 Å
   N: 4 Zr at 2.00–2.45 Å, 0 to 1 N at 1.55 Å
   O: 4 Zr at 2.11–2.36 Å
b) C2, 63.6 Å³ per formula unit, energy above the lowest 39.9 kJ/mol; a = 9.581 Å, b = 5.456 Å, c = 10.270 Å, β = 108.7 °
   Zr: 2 O at 2.08–2.48 Å, 4 N at 2.04–2.37 Å
   N: 4 Zr at 2.04–2.37 Å
   O: 4 Zr at 2.08–2.48 Å
c) P1, 61.7 Å³ per formula unit, energy above the lowest 145.8 kJ/mol; a = 8.563 Å, b = 8.641 Å, c = 8.745 Å, α = 61.4 °, β = 76.8 °, γ = 60.4 °
   Zr: 2 to 7 N at 2.04–3.01 Å, 0 to 5 O at 2.01–2.73 Å
   N: 4 to 6 Zr at 2.04–3.01 Å, 0 to 1 N at 1.48–1.52 Å
   O: 4 to 5 Zr at 2.01–2.73 Å
d) Cm, 59.9 Å³ per formula unit, energy above the lowest 27.7 kJ/mol; a = 13.508 Å, b = 3.292 Å, c = 16.421 Å, β = 100.0 °
   Zr: 3 to 6 N at 2.05–2.76 Å, 1 to 4 O at 2.04–2.71 Å
   N: 4 to 5 Zr at 2.05–2.76 Å
   O: 4 to 6 Zr at 2.04–2.71 Å
e) P1, 62.6 Å³ per formula unit, energy above the lowest 76.5 kJ/mol; a = 7.361 Å, b = 8.531 Å, c = 8.720 Å, α = 106.8 °, β = 104.9 °, γ = 93.7 °
   Zr: 2 to 7 N at 2.01–2.78 Å, 0 to 4 O at 1.95–2.96 Å
   N: 4 to 6 Zr at 2.01–2.78 Å
   O: 3 to 4 Zr at 1.95–2.96 Å
f) C2/m, 68.9 Å³ per formula unit, energy above the lowest 53.5 kJ/mol; a = 10.611 Å, b = 3.239 Å, c = 16.838 Å, β = 107.6 °
   Zr: 0 to 5 O at 2.07–2.13 Å, 1 to 6 N at 2.12–2.34 Å
   N: 4 to 5 Zr at 2.12–2.34 Å
   O: 3 Zr at 2.07–2.13 Å
g) P1, 62.5 Å³ per formula unit, energy above the lowest 115.3 kJ/mol; a = 8.397 Å, b = 8.526 Å, c = 8.558 Å, α = 77.2 °, β = 66.8 °, γ = 62.8 °
   Zr: 0 to 3 O at 1.96–2.94 Å, 3 to 7 N at 2.01–2.97 Å
   N: 4 to 5 Zr at 2.01–2.97 Å, 0 to 1 N at 1.43 Å
   O: 3 to 5 Zr at 1.96–2.94 Å
h) P1, 64.5 Å³ per formula unit, energy above the lowest 0.0 kJ/mol; a = 8.740 Å, b = 8.747 Å, c = 8.755 Å, α = 109.5 °, β = 109.4 °, γ = 109.4 °
   Zr: 3 to 5 N at 2.08–2.28 Å, 1 to 3 O at 2.13–2.32 Å
   N: 4 Zr at 2.08–2.28 Å
   O: 4 Zr at 2.13–2.32 Å